## Relaxed crystal structure (calculated, from a machine-learned potential, ±0.05 eV per atom)

BeH4NF3
Space group P2_12_12_1 (No. 19), 36 atoms in the conventional cell
Cell: a = 4.544 Å, b = 5.525 Å, c = 13.040 Å
Be ×4 at 0.3291 0.3123 0.5622; neighbours 4 F at 1.51–1.59 Å
H ×4 at 0.7688 0.7664 0.7247; neighbours 1 N at 1.03 Å
H ×4 at 0.9554 0.7233 0.6150; neighbours 1 N at 1.03 Å
H ×4 at 0.5863 0.7484 0.6133; neighbours 1 N at 1.03 Å
H ×4 at 0.7989 0.9890 0.6374; neighbours 1 N at 1.02 Å
N ×4 at 0.7764 0.8076 0.6476; neighbours 4 H at 1.02 Å
F ×4 at 0.6691 0.2773 0.5388; neighbours 2 Be at 1.58 Å
F ×4 at 0.2453 0.1599 0.6534; neighbours 1 Be at 1.51 Å
F ×4 at 0.2735 0.5818 0.5754; neighbours 1 Be at 1.52 Å
Volume 81.8 Å³ per formula unit, formation energy -16.51 eV per formula unit